# Crystal structures (calculated, from a machine-learned potential, ±0.7 kcal/mol per atom)

### RbCd6C12BrO26
Space group R-3 (No. 148), 138 atoms in the conventional cell
Cell: a = 9.347 Å, c = 23.905 Å
Rb ×3 at 0.3333 0.6667 0.6667; neighbours 12 O at 2.95–3.07 Å
Cd ×18 at 0.0775 0.7939 0.5705; neighbours 6 O at 2.30–2.39 Å, 1 Br at 2.91 Å
C ×18 at 0.2228 0.3043 0.3472; neighbours 2 O at 1.24–1.27 Å, 1 C at 1.55 Å
C ×18 at 0.4260 0.9419 0.5189; neighbours 2 O at 1.24–1.27 Å, 1 C at 1.55 Å
Br ×3 at 0.0000 0.0000 0.5000; neighbours 6 Cd at 2.91 Å
O ×18 at 0.2234 0.0550 0.6078; neighbours 1 C at 1.27 Å, 2 Cd at 2.30–2.39 Å
O ×18 at 0.0215 0.6729 0.6574; neighbours 1 C at 1.24 Å, 1 Cd at 2.30 Å, 1 Rb at 2.95 Å
O ×18 at 0.2850 0.9128 0.5026; neighbours 1 C at 1.27 Å, 2 Cd at 2.33 Å
O ×18 at 0.1140 0.5674 0.5620; neighbours 1 C at 1.24 Å, 1 Cd at 2.32 Å, 1 Rb at 3.07 Å
O ×6 at 0.6667 0.3333 0.5877
Volume 602.9 Å³ per formula unit, formation energy -1292 kcal/mol
Same arrangement of atoms: RbCd6C12ClO26

---

### Ce4C2Br5
Space group Immm (No. 71), 22 atoms in the conventional cell
Cell: a = 3.895 Å, b = 8.181 Å, c = 17.865 Å
Ce ×4 at 0.0000 0.0000 0.3323; neighbours 1 C at 2.28 Å, 6 Br at 3.02–3.46 Å
Ce ×4 at 0.5000 0.7959 0.5000; neighbours 4 C at 2.66 Å, 4 Br at 3.03–3.11 Å
C ×4 at 0.5000 0.5000 0.0398; neighbours 1 C at 1.42 Å, 5 Ce at 2.28–2.66 Å
Br ×8 at 0.5000 0.2826 0.3340; neighbours 4 Ce at 3.02–3.46 Å
Br ×2 at 0.0000 0.5000 0.5000; neighbours 4 Ce at 3.11 Å
Volume 284.6 Å³ per formula unit, formation energy -414 kcal/mol